## Mixtures of solids and their lowest-energy products at 0 K (calculated)

Bi2S3 + 3 Eu2S3 -> 2 EuS2 + 2 Eu2BiS4   -0.60 ± 0.5 eV
Ce2S3 + Ni: no products of lower energy found
TiS2 + PtS: no products of lower energy found


Bi2S3 + 3 Cd → 2 Bi + 3 CdS   -320 ± 30 kJ/mol
5 TlCl3 + 3 Pa → 2 Tl + 3 PaCl4 + 3 TlCl   -2254 ± 40 kJ/mol
IrF3 + TbF3: no products of lower energy found
3 WSe2 + 4 Lu → 3 W + 2 Lu2Se3   -1493 ± 50 kJ/mol
3 TiI4 + 4 Sm → Ti + 4 SmI2 + 2 TiI2   -1472 ± 40 kJ/mol
ReS2 + Y2S3: no products of lower energy found